Crystal structures (calculated, ±5 kJ/mol per atom)

### Lu3InS6
Space group Pnnm (No. 58), 40 atoms in the conventional cell
Cell: a = 13.172 Å, b = 16.205 Å, c = 3.749 Å
Lu ×4 at 0.5389 0.7752 0.0000; neighbours 8 S at 2.72–2.85 Å
Lu ×4 at 0.7506 0.6074 0.0000; neighbours 8 S at 2.69–3.03 Å
Lu ×4 at 0.8111 0.8541 0.5000; neighbours 7 S at 2.66–2.85 Å
In ×2 at 0.5000 0.5000 0.5000; neighbours 6 S at 2.55–2.58 Å
In ×2 at 0.0000 0.5000 0.0000; neighbours 6 S at 2.43–2.68 Å
S ×4 at 0.9033 0.5886 0.5000; neighbours 2 In at 2.68 Å, 3 Lu at 2.77–2.84 Å
S ×4 at 0.8056 0.9789 0.0000; neighbours 1 In at 2.58 Å, 4 Lu at 2.76–2.90 Å
S ×4 at 0.6122 0.8811 0.5000; neighbours 1 In at 2.43 Å, 3 Lu at 2.66–2.72 Å
S ×4 at 0.6824 0.7130 0.5000; neighbours 5 Lu at 2.69–2.85 Å
S ×4 at 0.8869 0.7535 0.0000; neighbours 5 Lu at 2.68–2.97 Å
S ×4 at 0.5203 0.6059 0.0000; neighbours 2 In at 2.55 Å, 3 Lu at 2.75–3.03 Å
Volume 200.0 Å³ per formula unit, formation energy -1858 kJ/mol

---

### ZrAl3
Space group I4/mmm (No. 139), 16 atoms in the conventional cell
Cell: a = 3.993 Å, c = 17.206 Å
Zr ×4 at 0.5000 0.5000 0.6186; neighbours 12 Al at 2.83–3.02 Å, 5 Zr at 3.99–4.08 Å
Al ×4 at 0.0000 0.5000 0.5000; neighbours 8 Al at 2.82–2.93 Å, 4 Zr at 2.86 Å
Al ×4 at 0.0000 0.5000 0.7500; neighbours 8 Al at 2.82–2.93 Å, 4 Zr at 3.02 Å
Al ×4 at 0.5000 0.5000 0.8750; neighbours 4 Zr at 2.83 Å, 8 Al at 2.93 Å
Volume 68.6 Å³ per formula unit, formation energy -198 kJ/mol

---

### Nd2Te5
Space group Cmcm (No. 63), 28 atoms in the conventional cell
Cell: a = 4.375 Å, b = 43.639 Å, c = 4.376 Å
Nd ×4 at 0.0000 0.3070 0.2500; neighbours 9 Te at 3.19–3.32 Å, 4 Nd at 4.37 Å
Nd ×4 at 0.0000 0.0978 0.2500; neighbours 9 Te at 3.24–3.31 Å, 4 Nd at 4.37 Å
Te ×4 at 0.0000 0.3802 0.2500; neighbours 5 Nd at 3.19–3.24 Å
Te ×4 at 0.0000 0.1730 0.2500; neighbours 5 Nd at 3.21–3.28 Å
Te ×4 at 0.0000 0.0409 0.7500; neighbours 4 Te at 3.09 Å, 2 Nd at 3.31 Å
Te ×4 at 0.0000 0.4584 0.7500; neighbours 4 Te at 3.09 Å, 2 Nd at 3.29 Å
Te ×4 at 0.0000 0.2497 0.7500; neighbours 4 Te at 3.09 Å, 4 Nd at 3.30–3.32 Å
Volume 208.9 Å³ per formula unit, formation energy -883 kJ/mol

---

### ScHf
Space group P-6m2 (No. 187), 2 atoms in the conventional cell
Cell: a = 3.232 Å, c = 5.115 Å
Hf ×1 at 0.6667 0.3333 0.0000; neighbours 6 Sc at 3.17 Å, 6 Hf at 3.23 Å
Sc ×1 at 0.3333 0.6667 0.5000; neighbours 6 Hf at 3.17 Å, 6 Sc at 3.23 Å
Volume 46.3 Å³ per formula unit, formation energy 3 kJ/mol